## Relaxed crystal structures (computed, from a machine-learned potential, ±0.05 eV/atom)

### OF3
Space group P1 (No. 1), 8 atoms in the conventional cell
Cell: a = 3.481 Å, b = 6.549 Å, c = 6.746 Å, α = 68.50 °, β = 88.89 °, γ = 87.55 °
O ×1 at 0.0643 0.3454 0.3539; neighbours 2 F at 1.40 Å
O ×1 at 0.8910 0.7058 0.6409; neighbours 2 F at 1.41 Å
F ×1 at 0.3784 0.6347 0.0708
F ×1 at 0.2308 0.3327 0.5463; neighbours 1 O at 1.40 Å
F ×1 at 0.2385 0.1649 0.3179; neighbours 1 O at 1.40 Å
F ×1 at 0.7104 0.1830 0.9437
F ×1 at 0.7493 0.7509 0.4349; neighbours 1 O at 1.41 Å
F ×1 at 0.7373 0.8826 0.6917; neighbours 1 O at 1.41 Å
Volume 71.5 Å³ per formula unit, formation energy 0.243 eV/atom

---

### Li4Ni3Sn3Nb2O16
Space group Cm (No. 8), 56 atoms in the conventional cell
Cell: a = 10.405 Å, b = 6.043 Å, c = 9.663 Å, β = 90.73 °
Li ×2 at 0.6769 0.0000 0.0996; neighbours 4 O at 1.95–2.02 Å
Li ×2 at 0.9856 0.0000 0.0159; neighbours 4 O at 1.77–2.13 Å
Li ×2 at 0.9936 0.0000 0.5029; neighbours 4 O at 1.79–2.02 Å
Li ×2 at 0.3310 0.0000 0.5929; neighbours 4 O at 1.94–2.04 Å
Nb ×2 at 0.6747 0.0000 0.5017; neighbours 6 O at 1.83–2.28 Å
Nb ×2 at 0.3513 0.0000 0.0221; neighbours 6 O at 1.85–2.26 Å
Ni ×2 at 0.8283 0.0000 0.7852; neighbours 6 O at 1.99–2.13 Å
Ni ×4 at 0.4169 0.2444 0.2879; neighbours 6 O at 1.97–2.16 Å
Sn ×4 at 0.5843 0.2475 0.7861; neighbours 6 O at 2.01–2.11 Å
Sn ×2 at 0.1713 0.0000 0.2843; neighbours 6 O at 1.96–2.15 Å
O ×4 at 0.5869 0.2480 0.4114; neighbours 1 Nb at 1.96 Å, 1 Li at 2.02 Å, 1 Ni at 2.12 Å, 1 Sn at 2.15 Å
O ×2 at 0.5131 0.0000 0.6589; neighbours 1 Li at 1.99 Å, 2 Sn at 2.07 Å, 1 Nb at 2.28 Å
O ×2 at 0.6654 0.0000 0.8982; neighbours 1 Li at 1.95 Å, 2 Sn at 2.02 Å, 1 Ni at 2.03 Å
O ×2 at 0.9962 0.0000 0.6878; neighbours 1 Li at 1.79 Å, 1 Ni at 1.99 Å, 2 Sn at 2.01 Å
O ×2 at 0.9992 0.0000 0.1983; neighbours 1 Li at 1.77 Å, 1 Sn at 1.96 Å, 2 Ni at 1.97 Å
O ×4 at 0.7358 0.2213 0.6538; neighbours 1 Li at 2.04 Å, 1 Sn at 2.05 Å, 1 Ni at 2.07 Å, 1 Nb at 2.08 Å
O ×2 at 0.1616 0.0000 0.9056; neighbours 2 Sn at 2.07 Å, 1 Li at 2.13 Å, 1 Nb at 2.26 Å
O ×2 at 0.8283 0.0000 0.4106; neighbours 1 Nb at 1.83 Å, 1 Li at 1.93 Å, 2 Ni at 2.16 Å
O ×4 at 0.2602 0.2186 0.1485; neighbours 1 Li at 1.96 Å, 1 Nb at 2.04 Å, 1 Sn at 2.09 Å, 1 Ni at 2.11 Å
O ×2 at 0.3344 0.0000 0.3920; neighbours 1 Li at 1.94 Å, 1 Sn at 1.98 Å, 2 Ni at 1.99 Å
O ×4 at 0.4167 0.2462 0.9070; neighbours 1 Nb at 1.98 Å, 1 Li at 1.99 Å, 1 Sn at 2.11 Å, 1 Ni at 2.13 Å
O ×2 at 0.4881 0.0000 0.1468; neighbours 1 Nb at 1.85 Å, 1 Li at 2.02 Å, 2 Ni at 2.15 Å
Volume 303.8 Å³ per formula unit, formation energy -2.128 eV/atom

---

### Nd4S7
Space group P-42m (No. 111), 11 atoms in the conventional cell
Cell: a = 5.552 Å, c = 7.915 Å
Nd ×4 at 0.7464 0.7464 0.7717; neighbours 8 S at 2.87–2.91 Å
S ×4 at 0.7532 0.7532 0.1367; neighbours 5 Nd at 2.87–2.89 Å
S ×1 at 0.5000 0.5000 0.5000; neighbours 4 Nd at 2.89 Å
S ×2 at 0.0000 0.5000 0.5000; neighbours 4 Nd at 2.91 Å
Volume 244.0 Å³ per formula unit, formation energy -2.158 eV/atom

---

### CrTlTe2
Space group P-3m1 (No. 164), 4 atoms in the conventional cell
Cell: a = 4.027 Å, c = 7.888 Å
Tl ×1 at 0.0000 0.0000 0.0000; neighbours 6 Te at 3.40 Å
Cr ×1 at 0.0000 0.0000 0.5000; neighbours 6 Te at 2.75 Å
Te ×2 at 0.6667 0.3333 0.6856; neighbours 3 Cr at 2.75 Å, 3 Tl at 3.40 Å
Volume 110.8 Å³ per formula unit, formation energy -0.335 eV/atom

---

### Er2Ti3Si4
Space group P4_12_12 (No. 92), 36 atoms in the conventional cell
Cell: a = 6.983 Å, c = 12.827 Å
Er ×8 at 0.3413 0.0020 0.4668; neighbours 7 Si at 2.79–3.07 Å, 8 Ti at 3.26–3.73 Å, 3 Er at 3.46–3.57 Å
Ti ×4 at 0.3271 0.3271 0.0000; neighbours 6 Si at 2.67–2.78 Å, 4 Ti at 3.01 Å, 4 Er at 3.26–3.29 Å
Ti ×8 at 0.1511 0.0058 0.8752; neighbours 6 Si at 2.55–2.69 Å, 4 Ti at 3.01–3.57 Å, 6 Er at 3.34–3.73 Å
Si ×8 at 0.2039 0.1329 0.6826; neighbours 1 Si at 2.49 Å, 4 Ti at 2.57–2.78 Å, 4 Er at 2.79–3.07 Å
Si ×8 at 0.2922 0.9538 0.0645; neighbours 1 Si at 2.49 Å, 5 Ti at 2.55–2.75 Å, 3 Er at 2.83–2.94 Å
Volume 156.4 Å³ per formula unit, formation energy -0.850 eV/atom

---

### Sr7SiN6
Space group Pbcn (No. 60), 56 atoms in the conventional cell
Cell: a = 11.423 Å, b = 6.530 Å, c = 13.596 Å
Sr ×8 at 0.0397 0.2403 0.4791; neighbours 5 N at 2.56–3.01 Å
Sr ×8 at 0.2245 0.3561 0.1252; neighbours 5 N at 2.51–3.20 Å
Sr ×8 at 0.2953 0.1134 0.3726; neighbours 5 N at 2.51–2.85 Å
Sr ×4 at 0.0000 0.9401 0.2500; neighbours 4 N at 2.60–2.73 Å
Si ×4 at 0.0000 0.4281 0.2500; neighbours 4 N at 1.79 Å
N ×8 at 0.1202 0.2678 0.2885; neighbours 1 Si at 1.80 Å, 5 Sr at 2.51–2.76 Å
N ×8 at 0.1663 0.0939 0.9995; neighbours 6 Sr at 2.51–2.64 Å
N ×8 at 0.4572 0.0876 0.1490; neighbours 1 Si at 1.79 Å, 6 Sr at 2.57–3.20 Å
Volume 253.5 Å³ per formula unit, formation energy -0.864 eV/atom

---

### Li6PS5Br
Space group F-43m (No. 216), 52 atoms in the conventional cell
Cell: a = 10.142 Å
Li ×24 at 0.5000 0.0000 0.2734; neighbours 3 S at 2.30–2.39 Å
P ×4 at 0.2500 0.2500 0.2500; neighbours 4 S at 2.04 Å
S ×16 at 0.3660 0.1340 0.1340; neighbours 1 P at 2.04 Å, 3 Li at 2.39 Å
S ×4 at 0.5000 0.0000 0.5000; neighbours 6 Li at 2.30 Å
Br ×4 at 0.2500 0.7500 0.2500
Volume 260.8 Å³ per formula unit, formation energy -1.251 eV/atom

---

### Sm2Pd2Cd
Space group P4/mbm (No. 127), 10 atoms in the conventional cell
Cell: a = 7.673 Å, c = 3.792 Å
Sm ×4 at 0.3274 0.8274 0.5000; neighbours 6 Pd at 2.87–3.01 Å, 4 Cd at 3.41 Å, 7 Sm at 3.75–4.02 Å
Cd ×2 at 0.5000 0.5000 0.0000; neighbours 4 Pd at 3.01 Å, 8 Sm at 3.41 Å
Pd ×4 at 0.6292 0.8708 0.0000; neighbours 1 Pd at 2.80 Å, 6 Sm at 2.87–3.01 Å, 2 Cd at 3.01 Å
Volume 111.6 Å³ per formula unit, formation energy -0.789 eV/atom